Solid-state reactions, energies at 0 K (computed)

3 LiI + NdF3 -> 3 LiF + NdI3   62 ± 7 kJ/mol
3 BaO + Y2S3 -> 3 BaS + Y2O3   -510 ± 20 kJ/mol
2 LiF + MgTe -> Li2Te + MgF2   -28 ± 17 kJ/mol
2 KI + Cs2Te -> K2Te + 2 CsI   -28 ± 20 kJ/mol
Mg3N2 + 2 GaCl3 -> 3 MgCl2 + 2 GaN   -713 ± 40 kJ/mol
3 SrSe + 2 AlBr3 -> 3 SrBr2 + Al2Se3   -266 ± 40 kJ/mol
ScF3 + LuI3 -> ScI3 + LuF3   26 ± 6 kJ/mol
6 AgBr + Ga2S3 -> 3 Ag2S + 2 GaBr3   146 ± 40 kJ/mol
K2O + 2 AgBr -> 2 KBr + Ag2O   -271 ± 11 kJ/mol
2 Lu2S3 + 3 HfF4 -> 4 LuF3 + 3 HfS2   -199 ± 60 kJ/mol

---

Rb2S + CaF2 -> 2 RbF + CaS   -7 ± 13 kJ/mol
4 AlCl3 + 3 HfBr4 -> 4 AlBr3 + 3 HfCl4   -30 ± 20 kJ/mol
2 K3N + 3 CaCl2 -> 6 KCl + Ca3N2   -998 ± 60 kJ/mol

---

2 ZnS + HfI4 → 2 ZnI2 + HfS2   -12 ± 5 kcal/mol
3 BaF2 + 2 AlCl3 → 3 BaCl2 + 2 AlF3   -134 ± 3 kcal/mol
3 BaS + Lu2Te3 → 3 BaTe + Lu2S3   -39 ± 8 kcal/mol
3 Li2Te + 2 GdCl3 → 6 LiCl + Gd2Te3   -42 ± 12 kcal/mol
2 Ag3N + 3 ZnI2 → 6 AgI + Zn3N2   -91 ± 13 kcal/mol
2 AgF + CaI2 → 2 AgI + CaF2   -98 ± 1.2 kcal/mol
3 Na2Te + 2 LaBr3 → 6 NaBr + La2Te3   -67 ± 12 kcal/mol
2 NaCl + Rb2S → Na2S + 2 RbCl   -16 ± 4 kcal/mol
3 MgS + Sr3N2 → Mg3N2 + 3 SrS   -139 ± 9 kcal/mol
Ca3N2 + 2 AlI3 → 3 CaI2 + 2 AlN   -294 ± 10 kcal/mol

---

3 SrTe + 2 GdCl3 -> 3 SrCl2 + Gd2Te3   -1.05 ± 0.4 eV
Li2O + MgTe -> Li2Te + MgO   -1.48 ± 0.15 eV
2 CdCl2 + HfBr4 -> 2 CdBr2 + HfCl4   -1.21 ± 0.08 eV
2 KI + ZnBr2 -> 2 KBr + ZnI2   -0.14 ± 0.05 eV

---

3 SrSe + 2 ScF3 = 3 SrF2 + Sc2Se3   0.39 ± 0.4 eV
3 CaS + 2 GaI3 = 3 CaI2 + Ga2S3   -1.61 ± 0.3 eV
Na2Se + Rb2Te = Na2Te + Rb2Se   0.24 ± 0.18 eV
Y2Se3 + 2 NdBr3 = 2 YBr3 + Nd2Se3   0.11 ± 0.4 eV
2 Ag3N + 3 SrF2 = 6 AgF + Sr3N2   16.04 ± 0.6 eV
2 K2Se + HfF4 = 4 KF + HfSe2   -0.36 ± 0.3 eV
2 K3N + Nd2Se3 = 3 K2Se + 2 NdN   -10.67 ± 0.4 eV
2 KBr + Cs2S = K2S + 2 CsBr   -0.29 ± 0.16 eV
3 K2O + Ga2Te3 = 3 K2Te + Ga2O3   -9.13 ± 0.4 eV
3 Rb2O + Sc2Se3 = 3 Rb2Se + Sc2O3   -11.25 ± 0.4 eV

---

2 Ag3N + 3 BeCl2 → 6 AgCl + Be3N2   -120 ± 13 kcal/mol
3 ZnTe + 2 GaBr3 → 3 ZnBr2 + Ga2Te3   -14 ± 10 kcal/mol